# Relaxed crystal structure (calculated, machine-learned potential, ±0.03 eV/atom)

### ZnC4N2S4O12
Space group P-1 (No. 2), 23 atoms in the conventional cell
Cell: a = 6.939 Å, b = 7.514 Å, c = 9.391 Å, α = 107.17 °, β = 92.57 °, γ = 114.63 °
Zn ×1 at 0.5000 0.0000 0.5000; neighbours 4 O at 1.86–2.25 Å
C ×2 at 0.9558 0.7493 0.6380; neighbours 1 N at 1.17 Å
C ×2 at 0.2454 0.2592 0.0454; neighbours 1 O at 1.13 Å
S ×2 at 0.3417 0.8919 0.7989; neighbours 2 O at 1.43–1.46 Å
S ×2 at 0.6342 0.6504 0.3902; neighbours 1 O at 1.58 Å, 1 N at 1.67 Å
N ×2 at 0.8233 0.7140 0.5375; neighbours 1 C at 1.17 Å, 1 S at 1.67 Å
O ×2 at 0.4358 0.8315 0.6682; neighbours 1 S at 1.46 Å, 1 Zn at 2.25 Å
O ×2 at 0.2996 0.7620 0.8900; neighbours 1 S at 1.43 Å
O ×2 at 0.2847 0.4289 0.0746; neighbours 1 C at 1.13 Å
O ×2 at 0.6530 0.8698 0.3952; neighbours 1 S at 1.58 Å, 1 Zn at 1.86 Å
O ×2 at 0.8587 0.2946 0.6909; neighbours 1 O at 1.21 Å
O ×2 at 0.9085 0.2631 0.8024; neighbours 1 O at 1.21 Å
Volume 417.3 Å³ per formula unit, formation energy -0.320 eV/atom


# Relaxed crystal structures (±1.2 kcal/mol per atom)

### CuInP2Se6
Space group P-31c (No. 163), 20 atoms in the conventional cell
Cell: a = 6.346 Å, c = 13.185 Å
In ×2; neighbours 6 Se at 2.75 Å
Cu ×2; neighbours 6 Se at 2.69 Å
P ×4; neighbours 3 Se at 2.19 Å, 1 P at 2.22 Å
Se ×12; neighbours 1 P at 2.19 Å, 1 Cu at 2.69 Å, 1 In at 2.75 Å
Volume 229.9 Å³ per formula unit, formation energy -72 kcal/mol

### KLaMnZrO6
Space group F-43m (No. 216), 40 atoms in the conventional cell
Cell: a = 7.869 Å
K ×4; neighbours 12 O at 2.78 Å
La ×4; neighbours 12 O at 2.78 Å
Zr ×4; neighbours 6 O at 2.05 Å
Mn ×4; neighbours 6 O at 1.88 Å
O ×24; neighbours 1 Mn at 1.88 Å, 1 Zr at 2.05 Å, 2 La at 2.78 Å, 2 K at 2.78 Å
Volume 121.8 Å³ per formula unit, formation energy -677 kcal/mol

### MgPd3
Space group P6_3/mmc (No. 194), 8 atoms in the conventional cell
Cell: a = 5.533 Å, c = 4.484 Å
Mg ×2; neighbours 12 Pd at 2.75 Å
Pd ×6; neighbours 4 Mg at 2.75 Å, 8 Pd at 2.75 Å
Volume 59.4 Å³ per formula unit, formation energy -43 kcal/mol

### OsH26C6N12S6Br3O
Space group Pccn (No. 56), 220 atoms in the conventional cell
Cell: a = 11.117 Å, b = 20.707 Å, c = 11.691 Å
H ×8; neighbours 1 O at 0.97 Å
H ×8; neighbours 1 N at 1.01 Å
H ×8; neighbours 1 N at 1.02 Å
H ×8; neighbours 1 N at 1.01 Å
H ×8; neighbours 1 N at 1.02 Å
H ×8; neighbours 1 N at 1.01 Å
H ×8; neighbours 1 N at 1.02 Å
H ×8; neighbours 1 N at 1.01 Å
H ×8; neighbours 1 N at 1.02 Å
H ×8; neighbours 1 N at 1.01 Å
H ×8; neighbours 1 N at 1.01 Å
H ×8; neighbours 1 N at 1.01 Å
H ×8; neighbours 1 N at 1.01 Å
Os ×4; neighbours 6 S at 2.39–2.43 Å
C ×8; neighbours 2 N at 1.32 Å, 1 S at 1.73 Å
C ×8; neighbours 2 N at 1.31–1.33 Å, 1 S at 1.73 Å
C ×8; neighbours 2 N at 1.31 Å, 1 S at 1.74 Å
S ×8; neighbours 1 C at 1.73 Å, 1 Os at 2.39 Å
S ×8; neighbours 1 C at 1.73 Å, 1 Os at 2.43 Å
S ×8; neighbours 1 C at 1.74 Å, 1 Os at 2.39 Å
Br ×4
Br ×8
N ×8; neighbours 2 H at 1.01 Å, 1 C at 1.32 Å
N ×8; neighbours 2 H at 1.01 Å, 1 C at 1.32 Å
N ×8; neighbours 2 H at 1.01 Å, 1 C at 1.33 Å
N ×8; neighbours 2 H at 1.01 Å, 1 C at 1.31 Å
N ×8; neighbours 2 H at 1.01 Å, 1 C at 1.31 Å
N ×8; neighbours 2 H at 1.01 Å, 1 C at 1.33 Å
O ×4; neighbours 2 H at 0.97 Å
Volume 672.8 Å³ per formula unit, formation energy -354 kcal/mol

### LaCeMn4Si4
Space group P4/mmm (No. 123), 10 atoms in the conventional cell
Cell: a = 4.000 Å, c = 10.573 Å
La ×1; neighbours 8 Si at 3.12 Å, 8 Mn at 3.34 Å, 4 La at 4.00 Å
Ce ×1; neighbours 8 Si at 3.09 Å, 8 Mn at 3.28 Å, 4 Ce at 4.00 Å
Mn ×4; neighbours 4 Si at 2.42 Å, 4 Mn at 2.83 Å, 2 Ce at 3.28 Å, 2 La at 3.34 Å
Si ×2; neighbours 4 Mn at 2.42 Å, 1 Si at 2.50 Å, 4 Ce at 3.09 Å
Si ×2; neighbours 4 Mn at 2.42 Å, 1 Si at 2.62 Å, 4 La at 3.12 Å
Volume 169.1 Å³ per formula unit, formation energy -141 kcal/mol

### Ge
Space group P6/mmm (No. 191), 1 atoms in the conventional cell
Cell: a = 2.840 Å, c = 2.636 Å
Ge ×1; neighbours 8 Ge at 2.64–2.84 Å
Volume 18.4 Å³ per formula unit, formation energy 7 kcal/mol

### Bi3As4O16
Space group P1 (No. 1), 46 atoms in the conventional cell
Cell: a = 6.470 Å, b = 6.824 Å, c = 14.644 Å, α = 87.40 °, β = 88.55 °, γ = 85.35 °
Bi ×1; neighbours 6 O at 2.07–2.75 Å
Bi ×1; neighbours 7 O at 2.03–2.30 Å
Bi ×1; neighbours 7 O at 2.11–2.24 Å
Bi ×1; neighbours 8 O at 2.21–2.88 Å
Bi ×1; neighbours 6 O at 2.17–2.86 Å
Bi ×1; neighbours 7 O at 2.22–2.45 Å
As ×1; neighbours 4 O at 1.65–1.73 Å
As ×1; neighbours 4 O at 1.63–1.75 Å
As ×1; neighbours 4 O at 1.67–1.71 Å
As ×1; neighbours 4 O at 1.68–1.72 Å
As ×1; neighbours 4 O at 1.66–1.71 Å
As ×1; neighbours 4 O at 1.66–1.75 Å
As ×1; neighbours 4 O at 1.65–1.72 Å
As ×1; neighbours 4 O at 1.66–1.74 Å
O ×1; neighbours 1 As at 1.74 Å, 1 Bi at 2.03 Å
O ×1; neighbours 1 As at 1.71 Å, 2 Bi at 2.15–2.58 Å
O ×1; neighbours 1 As at 1.63 Å, 1 Bi at 2.45 Å
O ×1; neighbours 1 As at 1.68 Å, 2 Bi at 2.45–2.47 Å
O ×1; neighbours 1 As at 1.69 Å, 1 Bi at 2.20 Å
O ×1; neighbours 1 As at 1.69 Å, 1 Bi at 2.11 Å
O ×1; neighbours 1 As at 1.68 Å, 1 Bi at 2.24 Å
O ×1; neighbours 1 As at 1.68 Å, 1 Bi at 2.18 Å
O ×1; neighbours 1 As at 1.65 Å, 1 Bi at 2.36 Å
O ×1; neighbours 1 As at 1.72 Å, 1 Bi at 2.07 Å
O ×1; neighbours 1 As at 1.71 Å, 1 Bi at 2.15 Å
O ×1; neighbours 1 As at 1.67 Å, 2 Bi at 2.26–2.88 Å
O ×1; neighbours 1 As at 1.75 Å, 2 Bi at 2.28–2.37 Å
O ×1; neighbours 1 As at 1.66 Å, 1 Bi at 2.22 Å
O ×1; neighbours 1 As at 1.71 Å, 1 Bi at 2.13 Å
O ×1; neighbours 1 As at 1.70 Å, 1 Bi at 2.12 Å
O ×1; neighbours 1 As at 1.69 Å, 2 Bi at 2.26–2.60 Å
O ×1; neighbours 1 As at 1.70 Å, 1 Bi at 2.24 Å
O ×1; neighbours 1 As at 1.66 Å, 1 Bi at 2.27 Å
O ×1; neighbours 1 As at 1.66 Å, 1 Bi at 2.17 Å
O ×1; neighbours 1 As at 1.66 Å, 1 Bi at 2.21 Å
O ×1; neighbours 1 As at 1.73 Å, 2 Bi at 2.30–2.35 Å
O ×1; neighbours 1 As at 1.72 Å, 2 Bi at 2.19–2.65 Å
O ×1; neighbours 1 As at 1.70 Å, 1 Bi at 2.14 Å
O ×1; neighbours 1 As at 1.68 Å, 1 Bi at 2.23 Å
O ×1; neighbours 1 As at 1.66 Å, 1 Bi at 2.25 Å
O ×1; neighbours 1 As at 1.71 Å, 1 Bi at 2.11 Å
O ×1; neighbours 1 As at 1.65 Å, 1 Bi at 2.28 Å
O ×1; neighbours 1 As at 1.75 Å, 2 Bi at 2.06–2.75 Å
O ×1; neighbours 1 As at 1.71 Å, 2 Bi at 2.22–2.86 Å
O ×1; neighbours 1 As at 1.68 Å, 1 Bi at 2.24 Å
O ×1; neighbours 1 As at 1.69 Å, 1 Bi at 2.11 Å
Volume 321.8 Å³ per formula unit, formation energy -604 kcal/mol

### CrN
Space group Pm-3m (No. 221), 2 atoms in the conventional cell
Cell: a = 2.503 Å
Cr ×1; neighbours 8 N at 2.17 Å, 6 Cr at 2.50 Å
N ×1; neighbours 8 Cr at 2.17 Å
Volume 15.7 Å³ per formula unit, formation energy 7 kcal/mol